## Crystal structures (calculated, ±5 kJ/mol per atom)

### La2Zn6Ge3
Space group P-62m (No. 189), 11 atoms in the conventional cell
Cell: a = 7.664 Å, c = 4.127 Å
La ×2 at 0.6667 0.3333 0.5000; neighbours 6 Ge at 3.17 Å, 9 Zn at 3.26–3.43 Å, 5 La at 4.13–4.42 Å
Zn ×3 at 0.7097 0.0000 0.0000; neighbours 3 Ge at 2.55–2.62 Å, 4 Zn at 2.84 Å, 4 La at 3.43 Å
Zn ×3 at 0.1882 0.0000 0.5000; neighbours 6 Zn at 2.50–2.84 Å, 2 Ge at 2.52 Å, 2 La at 3.26 Å
Ge ×3 at 0.3774 0.0000 0.0000; neighbours 5 Zn at 2.52–2.62 Å, 4 La at 3.17 Å
Volume 210.0 Å³ per formula unit, formation energy -541 kJ/mol

### Li9Ge4
Space group P6_3/mmc (No. 194), 26 atoms in the conventional cell
Cell: a = 4.427 Å, c = 23.594 Å
Li ×2 at 0.6667 0.3333 0.7500; neighbours 8 Li at 2.79–3.11 Å, 6 Ge at 2.82 Å
Li ×4 at 0.3333 0.6667 0.0169; neighbours 8 Li at 2.60–3.13 Å, 6 Ge at 2.70–3.05 Å
Li ×4 at 0.3333 0.6667 0.1316; neighbours 8 Li at 2.71–2.79 Å, 3 Ge at 3.02 Å
Li ×4 at 0.6667 0.3333 0.0932; neighbours 4 Ge at 2.51–2.72 Å, 7 Li at 2.60–3.13 Å
Li ×4 at 0.0000 0.0000 0.3249; neighbours 4 Ge at 2.62–2.86 Å, 6 Li at 2.75–3.11 Å
Ge ×4 at 0.0000 0.0000 0.0540; neighbours 1 Ge at 2.55 Å, 10 Li at 2.70–3.05 Å
Ge ×4 at 0.6667 0.3333 0.1994; neighbours 1 Ge at 2.39 Å, 10 Li at 2.51–3.02 Å
Volume 200.3 Å³ per formula unit, formation energy -436 kJ/mol

### LiGe
Space group I4_1/a (No. 88), 32 atoms in the conventional cell, origin choice 2
Cell: a = 9.674 Å, c = 5.763 Å
Li ×16 at 0.5798 0.1157 0.0668; neighbours 6 Ge at 2.64–3.08 Å, 6 Li at 2.83–3.16 Å
Ge ×16 at 0.6073 0.0526 0.6070; neighbours 3 Ge at 2.53–2.62 Å, 6 Li at 2.64–3.08 Å
Volume 33.7 Å³ per formula unit, formation energy -54 kJ/mol

### Li22Ge5
Space group F-43m (No. 216), 432 atoms in the conventional cell
Cell: a = 18.741 Å
Li ×4 at 0.7500 0.2500 0.7500
Li ×4 at 0.7500 0.2500 0.2500
Li ×4 at 0.0000 0.5000 0.5000
Li ×4 at 0.5000 0.5000 0.5000
Li ×16 at 0.1786 0.3214 0.3214
Li ×16 at 0.0826 0.4174 0.4174
Li ×16 at 0.9254 0.5746 0.5746
Li ×16 at 0.8267 0.6733 0.6733
Li ×16 at 0.6671 0.3329 0.3329
Li ×16 at 0.4241 0.5759 0.5759
Li ×24 at 0.7500 0.4226 0.7500
Li ×24 at 0.5000 0.3335 0.5000
Li ×48 at 0.0876 0.5876 0.7432
Li ×48 at 0.5889 0.4111 0.2570
Li ×48 at 0.6593 0.5089 0.8407
Li ×48 at 0.6642 0.4996 0.3358
Ge ×16 at 0.3388 0.6612 0.6612
Ge ×16 at 0.5833 0.4167 0.4167
Ge ×24 at 0.7500 0.5736 0.7500
Ge ×24 at 0.0000 0.3235 0.5000
Volume 411.4 Å³ per formula unit, formation energy -743 kJ/mol
Same arrangement of atoms: Li22Sn5, Li22Si5, Li22Pb5

## Crystal structure (±1.2 kcal/mol per atom)

### Li3Ge
Space group Fm-3m (No. 225), 16 atoms in the conventional cell
Cell: a = 6.187 Å
Li ×8 at 0.2500 0.2500 0.2500; neighbours 10 Li at 2.68–3.09 Å, 4 Ge at 2.68 Å
Li ×4 at 0.0000 0.5000 0.0000; neighbours 8 Li at 2.68 Å, 6 Ge at 3.09 Å
Ge ×4 at 0.5000 0.5000 0.0000; neighbours 14 Li at 2.68–3.09 Å
Volume 59.2 Å³ per formula unit, formation energy -30 kcal/mol
Same arrangement of atoms: Rb3Ta, Rb3Pr, Sr3Mo, TmTa3